Relaxed crystal structures (calculated, ±0.05 eV/atom)

Pr2CuSb3
Space group Cm (No. 8), 12 atoms in the conventional cell
Cell: a = 17.127 Å, b = 4.362 Å, c = 4.373 Å, β = 91.99 °
Pr ×2 at 0.8401 0.0000 0.7149
Pr ×2 at 0.5767 0.5000 0.2054
Cu ×2 at 0.7094 0.0000 0.2245
Sb ×2 at 0.6294 0.0000 0.7108
Sb ×2 at 0.7882 0.5000 0.1924
Sb ×2 at 0.9563 0.5000 0.4519
Volume 163.3 Å³ per formula unit, formation energy -0.916 eV/atom

PrCuSb2
Space group P4/nmm (No. 129), 8 atoms in the conventional cell, origin choice 2
Cell: a = 4.300 Å, c = 10.099 Å
Pr ×2 at 0.2500 0.2500 0.7492
Cu ×2 at 0.2500 0.7500 0.0000
Sb ×2 at 0.2500 0.2500 0.1535
Sb ×2 at 0.2500 0.7500 0.5000
Volume 93.4 Å³ per formula unit, formation energy -0.870 eV/atom
Same arrangement of atoms: PrPdSb2, NdCuSb2, DyCuSb2, CeCuSb2

CuPrSe2
Space group P2_1/c (No. 14), 16 atoms in the conventional cell
Cell: a = 6.690 Å, b = 7.439 Å, c = 7.097 Å, β = 97.34 °
Pr ×4 at 0.6933 0.4518 0.8009
Cu ×4 at 0.0705 0.1620 0.0499
Se ×4 at 0.4175 0.2747 0.4997
Se ×4 at 0.9003 0.3910 0.2202
Volume 87.6 Å³ per formula unit, formation energy -1.519 eV/atom

CuPr3SnSe7
Space group P6_3 (No. 173), 24 atoms in the conventional cell
Cell: a = 10.528 Å, c = 6.177 Å
Pr ×6 at 0.8654 0.2208 0.4680
Cu ×2 at 0.0000 0.0000 0.0022
Sn ×2 at 0.3333 0.6667 0.3875
Se ×6 at 0.5718 0.0841 0.7174
Se ×2 at 0.6667 0.3333 0.2872
Se ×6 at 0.0995 0.8410 0.4880
Volume 296.5 Å³ per formula unit, formation energy -1.576 eV/atom
Same arrangement of atoms: CuGd3SiS7, CuEr3SiS7, CuPr3SnS7, CuNd3GeS7

SrCuPrSe3
Space group Pnma (No. 62), 24 atoms in the conventional cell
Cell: a = 10.892 Å, b = 4.134 Å, c = 13.407 Å
Sr ×4 at 0.7174 0.2500 0.0003
Pr ×4 at 0.9828 0.2500 0.7628
Cu ×4 at 0.7346 0.7500 0.7774
Se ×4 at 0.5981 0.2500 0.4001
Se ×4 at 0.5504 0.7500 0.8847
Se ×4 at 0.7388 0.2500 0.6705
Volume 150.9 Å³ per formula unit, formation energy -1.817 eV/atom

PrCu2Si2
Space group I4/mmm (No. 139), 10 atoms in the conventional cell
Cell: a = 4.064 Å, c = 9.899 Å
Pr ×2 at 0.5000 0.5000 0.5000
Cu ×4 at 0.5000 0.0000 0.7500
Si ×4 at 0.0000 0.0000 0.6205
Volume 81.8 Å³ per formula unit, formation energy -0.629 eV/atom
Same arrangement of atoms: DyNi2P2, NdCo2As2, CeRu2Si2, NdCo2P2

Pr2Cu3Sn3
Space group Pm (No. 6), 8 atoms in the conventional cell
Cell: a = 4.268 Å, b = 4.271 Å, c = 9.795 Å, β = 102.12 °
Pr ×1 at 0.6000 0.5000 0.2390
Pr ×1 at 0.2864 0.5000 0.6437
Cu ×1 at 0.4394 0.0000 0.9340
Cu ×1 at 0.8634 0.0000 0.7692
Cu ×1 at 0.1580 0.0000 0.3761
Sn ×1 at 0.8872 0.5000 0.9158
Sn ×1 at 0.0449 0.0000 0.1161
Sn ×1 at 0.7206 0.0000 0.5062
Volume 174.5 Å³ per formula unit, formation energy -0.491 eV/atom

PrCu2Sn2
Space group P4/nmm (No. 129), 10 atoms in the conventional cell, origin choice 2
Cell: a = 4.392 Å, c = 10.589 Å
Pr ×2 at 0.2500 0.2500 0.2402
Cu ×2 at 0.2500 0.7500 0.0000
Cu ×2 at 0.2500 0.2500 0.6370
Sn ×2 at 0.2500 0.7500 0.5000
Sn ×2 at 0.2500 0.2500 0.8727
Volume 102.1 Å³ per formula unit, formation energy -0.553 eV/atom
Same arrangement of atoms: YCu2Sn2, GdCu2Sn2, ErNi2Sb2

* * *

Relaxed crystal structures (±0.05 eV per atom)

### PrCu9Sn4
Space group I4/mcm (No. 140), 56 atoms in the conventional cell
Cell: a = 8.975 Å, c = 11.728 Å
Pr ×4 at 0.5000 0.5000 0.7500; neighbours 16 Cu at 3.46–3.78 Å, 8 Sn at 3.55 Å
Cu ×16 at 0.6987 0.1987 0.6464; neighbours 6 Cu at 2.39–3.05 Å, 4 Sn at 2.82–2.94 Å, 2 Pr at 3.46 Å
Cu ×4 at 0.0000 0.5000 0.0000; neighbours 8 Cu at 2.46–3.05 Å, 4 Sn at 2.54 Å
Cu ×16 at 0.6031 0.1031 0.1777; neighbours 8 Cu at 2.39–2.86 Å, 2 Sn at 2.69 Å, 2 Pr at 3.78 Å
Sn ×16 at 0.0365 0.2193 0.0000; neighbours 7 Cu at 2.54–2.94 Å, 3 Sn at 2.82–3.10 Å, 2 Pr at 3.55 Å
Volume 236.2 Å³ per formula unit, formation energy -0.88 eV per formula unit

---

### Pr2CuSn4
Space group Amm2 (No. 38), 14 atoms in the conventional cell
Cell: a = 4.378 Å, b = 4.409 Å, c = 17.997 Å
Pr ×2 at 0.5000 0.5000 0.3952; neighbours 10 Sn at 3.21–3.41 Å, 1 Cu at 3.90 Å, 6 Pr at 4.35–4.41 Å
Pr ×2 at 0.0000 0.0000 0.1042; neighbours 10 Sn at 3.32–3.69 Å, 4 Cu at 3.38 Å, 6 Pr at 4.35–4.41 Å
Cu ×2 at 0.5000 0.5000 0.1783; neighbours 5 Sn at 2.49–2.63 Å, 5 Pr at 3.38–3.90 Å
Sn ×2 at 0.5000 0.0000 0.2582; neighbours 2 Cu at 2.63 Å, 4 Sn at 3.11 Å, 4 Pr at 3.31–3.53 Å
Sn ×2 at 0.0000 0.5000 0.2582; neighbours 2 Cu at 2.62 Å, 4 Sn at 3.11 Å, 4 Pr at 3.30–3.54 Å
Sn ×2 at 0.5000 0.5000 0.0398; neighbours 1 Cu at 2.49 Å, 2 Sn at 2.84 Å, 6 Pr at 3.32–3.41 Å
Sn ×2 at 0.0000 0.0000 0.4396; neighbours 2 Sn at 2.84 Å, 6 Pr at 3.21–3.69 Å
Volume 173.7 Å³ per formula unit, formation energy -4.96 eV per formula unit

---

### Pr2Cu3Sn6
Space group I4mm (No. 107), 22 atoms in the conventional cell
Cell: a = 4.424 Å, c = 25.362 Å
Pr ×2 at 0.5000 0.5000 0.4965; neighbours 4 Cu at 3.17 Å, 9 Sn at 3.24–3.59 Å, 4 Pr at 4.42 Å
Pr ×2 at 0.5000 0.5000 0.1850; neighbours 8 Cu at 3.34–3.38 Å, 9 Sn at 3.35–3.95 Å, 4 Pr at 4.42 Å
Cu ×4 at 0.0000 0.5000 0.0863; neighbours 4 Sn at 2.57–2.64 Å, 4 Cu at 3.13 Å, 4 Pr at 3.17–3.34 Å
Cu ×2 at 0.0000 0.0000 0.2360; neighbours 5 Sn at 2.48–2.60 Å, 4 Pr at 3.38 Å
Sn ×4 at 0.0000 0.5000 0.2898; neighbours 2 Cu at 2.60 Å, 5 Sn at 2.84–3.13 Å, 2 Pr at 3.46 Å
Sn ×4 at 0.0000 0.5000 0.4017; neighbours 5 Sn at 2.84–3.13 Å, 2 Pr at 3.27 Å
Sn ×2 at 0.0000 0.0000 0.1382; neighbours 5 Cu at 2.48–2.57 Å, 5 Pr at 3.35–3.59 Å
Sn ×2 at 0.5000 0.5000 0.0294; neighbours 4 Cu at 2.64 Å, 5 Pr at 3.24–3.95 Å
Volume 248.2 Å³ per formula unit, formation energy -5.41 eV per formula unit

---

### Pr2Cu3Sn3
Space group P4/mmm (No. 123), 8 atoms in the conventional cell
Cell: a = 3.481 Å, c = 13.896 Å
Pr ×2 at 0.0000 0.0000 0.7623; neighbours 5 Cu at 3.11–3.64 Å, 5 Sn at 3.30 Å, 8 Pr at 3.48–4.92 Å
Cu ×2 at 0.5000 0.5000 0.1007; neighbours 1 Cu at 2.80 Å, 4 Sn at 2.83 Å, 4 Pr at 3.11 Å
Cu ×1 at 0.0000 0.0000 0.5000; neighbours 8 Sn at 2.86 Å, 2 Pr at 3.64 Å
Sn ×2 at 0.5000 0.5000 0.3955; neighbours 4 Cu at 2.86 Å, 1 Sn at 2.90 Å, 4 Pr at 3.30 Å
Sn ×1 at 0.0000 0.0000 0.0000; neighbours 8 Cu at 2.83 Å, 2 Pr at 3.30 Å
Volume 168.3 Å³ per formula unit, formation energy -2.01 eV per formula unit